Crystal structures (calculated, from a machine-learned potential, ±0.07 eV/atom)

V3H6O10
Space group Pc (No. 7), 38 atoms in the conventional cell
Cell: a = 4.763 Å, b = 9.110 Å, c = 8.963 Å, β = 90.51 °
V ×2; neighbours 5 O at 1.59–2.02 Å
V ×2; neighbours 4 O at 1.67–1.78 Å
V ×2; neighbours 4 O at 1.59–1.87 Å
H ×2; neighbours 1 O at 0.97 Å
H ×2; neighbours 1 O at 1.03 Å
H ×2; neighbours 1 O at 0.97 Å
H ×2; neighbours 1 O at 0.97 Å
H ×2; neighbours 1 O at 0.96 Å
H ×2; neighbours 1 O at 1.01 Å
O ×2; neighbours 1 V at 1.59 Å
O ×2; neighbours 2 V at 1.68–1.98 Å
O ×2; neighbours 2 V at 1.69–1.96 Å
O ×2; neighbours 2 V at 1.67–1.97 Å
O ×2; neighbours 1 H at 1.01 Å, 2 V at 1.87–2.02 Å
O ×2; neighbours 1 H at 1.03 Å, 1 V at 1.73 Å
O ×2; neighbours 1 V at 1.59 Å
O ×2; neighbours 2 V at 1.78–1.79 Å
O ×2; neighbours 2 H at 0.97 Å
O ×2; neighbours 2 H at 0.96 Å
Volume 194.4 Å³ per formula unit, formation energy -1.731 eV/atom

Li2CaHfF8
Space group I-4 (No. 82), 24 atoms in the conventional cell
Cell: a = 5.070 Å, c = 10.466 Å
Li ×2; neighbours 4 F at 1.87 Å
Li ×2; neighbours 4 F at 1.88 Å
Ca ×2; neighbours 8 F at 2.29–2.36 Å
Hf ×2; neighbours 8 F at 2.07–2.13 Å
F ×8; neighbours 1 Li at 1.87 Å, 1 Hf at 2.07 Å, 1 Ca at 2.36 Å
F ×8; neighbours 1 Li at 1.88 Å, 1 Hf at 2.13 Å, 1 Ca at 2.29 Å
Volume 134.5 Å³ per formula unit, formation energy -3.858 eV/atom
Same arrangement of atoms: AgYbMo2O8

ThRu3C
Space group Pm-3m (No. 221), 5 atoms in the conventional cell
Cell: a = 4.198 Å
Th ×1; neighbours 12 Ru at 2.97 Å, 6 Th at 4.20 Å
Ru ×3; neighbours 2 C at 2.10 Å, 4 Th at 2.97 Å, 8 Ru at 2.97 Å
C ×1; neighbours 6 Ru at 2.10 Å
Volume 74.0 Å³ per formula unit, formation energy -0.259 eV/atom
Same arrangement of atoms: EuRh3C